Polymorphs of LiB6H6 (computed, ±2 kcal/mol)

A) Fm-3, 117.9 Å³ per formula unit, relative energy 16.8 kcal/mol
   B: 1 H at 1.19 Å, 5 B at 1.75–1.78 Å
   H: 1 B at 1.19 Å
B) P2_1/c, 109.3 Å³ per formula unit, relative energy 0.7 kcal/mol
   Li: 6 H at 1.94–2.28 Å, 5 B at 2.43–2.54 Å
   B: 1 H at 1.19 Å, 5 B at 1.76 Å, 0 to 1 Li at 2.43–2.54 Å
   H: 1 B at 1.19 Å, 1 Li at 1.94–2.28 Å
C) Pa-3, 103.6 Å³ per formula unit, relative energy 0.0 kcal/mol
   Li: 6 H at 2.00–2.19 Å, 6 B at 2.54–2.64 Å
   B: 1 H at 1.19 Å, 5 B at 1.76 Å, 1 Li at 2.54–2.64 Å
   H: 1 B at 1.19 Å, 1 Li at 2.00–2.19 Å

---

Polymorphs of LiBO2 (±3 kJ/mol)

1) P2_1/c, 36.3 Å³ per formula unit, relative energy 13.1 kJ/mol; a = 5.814 Å, b = 4.342 Å, c = 6.379 Å, β = 115.6 °
   Li (0.566, 0.211, 0.656): 4 O at 1.92–1.98 Å
   B (0.875, 0.675, 0.728): 3 O at 1.32–1.41 Å
   O (0.915, 0.355, 0.743): 2 B at 1.39–1.41 Å, 1 Li at 1.96 Å
   O (0.645, 0.776, 0.684): 1 B at 1.32 Å, 3 Li at 1.92–1.98 Å
2) I-42d, 28.2 Å³ per formula unit, relative energy 0.0 kJ/mol; a = 4.160 Å, c = 6.511 Å
   Li (0.000, 0.000, 0.500): 4 O at 1.94 Å
   B (0.000, 0.000, 0.000): 4 O at 1.48 Å
   O (0.340, 0.250, 0.625): 2 B at 1.48 Å, 2 Li at 1.94 Å

---

Polymorphs of LiBa2HoRuO6 (±1.7 kcal/mol)

a) Cm, 152.9 Å³ per formula unit, relative energy 17.5 kcal/mol; a = 9.975 Å, b = 5.823 Å, c = 6.259 Å, β = 122.7 °
   Ba: 9 to 12 O at 2.58–3.40 Å
   Li: 3 O at 1.85–1.87 Å
   Ho: 6 O at 2.12–2.35 Å
   Ru: 6 O at 1.93–2.10 Å
   O: 1 Ru at 1.93–2.10 Å, 1 Ho at 2.12–2.35 Å, 3 to 4 Ba at 2.58–3.40 Å, 0 to 1 Li at 1.85–1.87 Å

b) Immm, 150.6 Å³ per formula unit, relative energy 0.0 kcal/mol; a = 5.846 Å, b = 5.925 Å, c = 8.694 Å
   Ba: 12 O at 2.82–3.24 Å
   Li: 4 O at 2.01 Å
   Ho: 6 O at 2.16–2.34 Å
   Ru: 6 O at 2.00 Å
   O: 0 to 1 Li at 2.01 Å, 1 Ru at 2.00 Å, 1 Ho at 2.16–2.34 Å, 4 Ba at 2.82–3.24 Å

c) Cm, 153.5 Å³ per formula unit, relative energy 2.5 kcal/mol; a = 10.025 Å, b = 5.807 Å, c = 6.306 Å, β = 123.3 °
   Ba: 9 to 12 O at 2.55–3.40 Å
   Li: 3 O at 1.81 Å
   Ho: 6 O at 2.18–2.30 Å
   Ru: 6 O at 1.90–2.14 Å
   O: 1 Ru at 1.90–2.14 Å, 1 Ho at 2.18–2.30 Å, 3 to 4 Ba at 2.55–3.40 Å, 0 to 1 Li at 1.81 Å